## Relaxed crystal structures (computed, machine-learned potential, ±0.05 eV per atom)

### K3Zr4HSi12O44
Space group P1 (No. 1), 64 atoms in the conventional cell
Cell: a = 7.266 Å, b = 9.718 Å, c = 13.542 Å, α = 90.91 °, β = 96.75 °, γ = 91.10 °
K: neighbours 9 to 10 O at 2.60–3.48 Å
Zr: neighbours 6 O at 1.93–2.96 Å
Si: neighbours 4 O at 1.56–1.76 Å
H: neighbours 1 O at 0.98 Å
O: neighbours 0 to 2 Si at 1.56–1.76 Å, 0 to 1 Zr at 1.93–2.96 Å, 0 to 1 K at 2.60–3.48 Å, 0 to 2 O at 1.21–1.34 Å, 0 to 1 H at 0.98 Å
Volume 949.3 Å³ per formula unit, formation energy -163.08 eV per formula unit

### Ba3Tb
Space group I4/mmm (No. 139), 8 atoms in the conventional cell
Cell: a = 5.933 Å, c = 11.488 Å
Ba ×4 at 0.5000 0.0000 0.7500
Ba ×2 at 0.0000 0.0000 0.5000
Tb ×2 at 0.0000 0.0000 0.0000
Volume 202.2 Å³ per formula unit, formation energy 0.98 eV per formula unit

### YbNdSe3
Space group Cmcm (No. 63), 20 atoms in the conventional cell
Cell: a = 3.993 Å, b = 13.020 Å, c = 9.811 Å
Yb ×4 at 0.0000 0.0000 0.5000
Nd ×4 at 0.5000 0.2485 0.2500
Se ×4 at 0.5000 0.4113 0.7500
Se ×8 at 0.0000 0.3553 0.0631
Volume 127.5 Å³ per formula unit, formation energy -10.24 eV per formula unit

### BaPt2P3
Space group P2_1/c (No. 14), 24 atoms in the conventional cell
Cell: a = 8.351 Å, b = 5.763 Å, c = 11.538 Å, β = 106.78 °
Ba ×4 at 0.7410 0.5788 0.8525
P ×4 at 0.2251 0.8846 0.9182
P ×4 at 0.4309 0.3788 0.9287
P ×4 at 0.0460 0.3469 0.3247
Pt ×2 at 0.5000 0.0000 0.0000
Pt ×2 at 0.0000 0.5000 0.5000
Pt ×4 at 0.1623 0.9835 0.3388
Volume 132.9 Å³ per formula unit, formation energy -5.36 eV per formula unit